Crystal structures of Li2Ni3P4O14 (computed, ±7 meV/atom)

1) P-1, 239.1 Å³ per formula unit, energy above the lowest 40 meV/atom
   Li: 4 O at 1.90–2.02 Å
   Ni: 5 to 6 O at 1.99–2.18 Å
   P: 4 O at 1.50–1.60 Å
   O: 1 to 2 P at 1.50–1.60 Å, 0 to 2 Ni at 1.99–2.18 Å, 0 to 1 Li at 1.90–2.02 Å
2) P2_1, 258.1 Å³ per formula unit, energy above the lowest 106 meV/atom
   Li: 3 to 4 O at 1.90–2.13 Å
   Ni: 4 to 5 O at 1.94–2.34 Å
   P: 4 O at 1.50–1.63 Å
   O: 1 to 2 P at 1.50–1.63 Å, 0 to 2 Ni at 1.94–2.34 Å, 0 to 1 Li at 1.90–2.13 Å
3) P-1, 236.7 Å³ per formula unit, energy above the lowest 26 meV/atom
   Li: 3 to 4 O at 1.92–2.29 Å
   Ni: 5 to 6 O at 1.98–2.22 Å
   P: 4 O at 1.48–1.61 Å
   O: 1 to 2 P at 1.48–1.61 Å, 0 to 2 Ni at 1.98–2.22 Å, 0 to 3 Li at 1.92–2.29 Å
4) P2_1/c, 241.5 Å³ per formula unit, energy above the lowest 0 meV/atom
   Li: 5 O at 1.91–2.46 Å
   Ni: 6 O at 2.02–2.22 Å
   P: 4 O at 1.50–1.60 Å
   O: 1 to 2 P at 1.50–1.60 Å, 0 to 2 Ni at 2.02–2.22 Å, 0 to 1 Li at 1.91–2.46 Å